Lowest-energy products of mixtures of solids, 0 K (calculated, from a machine-learned potential)

BBr3 + PbBr2: no products of lower energy found
XeF4 + 2 Ca = Xe + 2 CaF2   -22.83 ± 0.14 eV
2 CuS + Pm2S3 = Cu2S + 2 PmS2   -0.45 ± 0.2 eV
SnO2 + Pm2O3: no products of lower energy found
HF + Xe: no products of lower energy found
PmN + Li: no products of lower energy found


SnCl4 + SbCl3: no products of lower energy found
Li2O + Gd2O3: no products of lower energy found
Li2S + Zn: no products of lower energy found
TlI3 + TiI4: no products of lower energy found
Nd2Te3 + Na2Te: no products of lower energy found
PaBr5 + PBr5: no products of lower energy found
LaBr3 + Ni: no products of lower energy found
DyCl3 + YCl3: no products of lower energy found
TiF4 + NiF2: no products of lower energy found
FeI2 + Rh: no products of lower energy found